## UB2C polymorphs (calculated, ±0.6 kcal/mol)

a) Pmma, 43.1 Å³ per formula unit, relative energy 0.0 kcal/mol
   U: 4 C at 2.45 Å, 12 B at 2.73–2.98 Å, 8 U at 3.43–4.10 Å
   B: 1 C at 1.51 Å, 2 B at 1.76–1.82 Å, 6 U at 2.73–2.98 Å
   C: 2 B at 1.51 Å, 4 U at 2.45 Å
b) R-3m, 43.9 Å³ per formula unit, relative energy 2.2 kcal/mol
   U: 3 C at 2.44 Å, 12 B at 2.68–2.86 Å, 11 U at 3.33–4.88 Å
   U: 6 C at 2.59 Å, 12 B at 2.99 Å, 8 U at 3.33–3.78 Å
   B: 1 C at 1.49 Å, 2 B at 1.77 Å, 6 U at 2.68–2.99 Å
   C: 2 B at 1.49 Å, 4 U at 2.44–2.59 Å